Isostructural SrLu2X4, X = O, S and Se, Pnma (No. 62) (calculated, ±3 kJ/mol per atom)

compound,a (Å),b (Å),c (Å),volume per formula unit (Å³),energy of formation (kJ/mol)
SrLu2O4,9.928,3.326,11.710,96.7,-2529
SrLu2S4,11.830,3.893,14.047,161.7,-1653
SrLu2Se4,12.378,4.044,14.639,183.2,-1508